# Relaxed crystal structures (calculated, ±0.03 eV per atom)

LiMn2P2O8
Space group P2_1 (No. 4), 26 atoms in the conventional cell
Cell: a = 4.909 Å, b = 8.966 Å, c = 6.826 Å, β = 99.15 °
Li ×2 at 0.5855 0.6179 0.2400; neighbours 5 O at 1.99–2.09 Å
Mn ×2 at 0.9338 0.8680 0.2732; neighbours 5 O at 1.91–2.04 Å
Mn ×2 at 0.7353 0.7420 0.7566; neighbours 6 O at 2.06–2.37 Å
P ×2 at 0.1784 0.5775 0.4942; neighbours 4 O at 1.50–1.57 Å
P ×2 at 0.3409 0.9165 0.0113; neighbours 4 O at 1.51–1.58 Å
O ×2 at 0.4779 0.3339 0.8193; neighbours 1 P at 1.53 Å, 1 Li at 1.99 Å, 1 Mn at 2.04 Å
O ×2 at 0.0121 0.1599 0.6695; neighbours 1 P at 1.53 Å, 1 Mn at 1.92 Å, 1 Li at 2.01 Å
O ×2 at 0.9367 0.0849 0.3047; neighbours 1 P at 1.57 Å, 2 Mn at 1.96–2.23 Å
O ×2 at 0.8584 0.9054 0.5405; neighbours 1 P at 1.57 Å, 2 Mn at 1.95–2.23 Å
O ×2 at 0.5290 0.1288 0.4917; neighbours 1 P at 1.50 Å, 1 Li at 2.00 Å, 1 Mn at 2.21 Å
O ×2 at 0.5767 0.3873 0.1906; neighbours 1 P at 1.52 Å, 1 Mn at 2.09 Å, 1 Li at 2.09 Å
O ×2 at 0.9620 0.3587 0.9840; neighbours 1 P at 1.58 Å, 2 Mn at 1.91–2.37 Å
O ×2 at 0.6490 0.5837 0.9565; neighbours 1 P at 1.51 Å, 1 Li at 2.03 Å, 1 Mn at 2.06 Å
Volume 148.3 Å³ per formula unit, formation energy -31.95 eV per formula unit

LiBi2PO6
Space group Pbcn (No. 60), 40 atoms in the conventional cell
Cell: a = 10.060 Å, b = 9.613 Å, c = 5.516 Å
Li ×4 at 0.5000 0.6339 0.7500; neighbours 4 O at 1.99–2.11 Å
Bi ×8 at 0.2481 0.8893 0.7451; neighbours 6 O at 2.08–2.86 Å
P ×4 at 0.5000 0.8493 0.2500; neighbours 4 O at 1.54 Å
O ×8 at 0.4416 0.2422 0.5481; neighbours 1 P at 1.54 Å, 1 Li at 2.11 Å, 2 Bi at 2.61–2.86 Å
O ×8 at 0.3890 0.9402 0.3621; neighbours 1 P at 1.55 Å, 2 Bi at 2.26–2.59 Å
O ×8 at 0.3484 0.4489 0.0680; neighbours 1 Li at 1.99 Å, 2 Bi at 2.08–2.11 Å
Volume 133.4 Å³ per formula unit, formation energy -19.18 eV per formula unit


# Relaxed crystal structures (±0.07 eV/atom)

### CH4N5O
Space group P2_1 (No. 4), 88 atoms in the conventional cell
Cell: a = 6.722 Å, b = 7.212 Å, c = 16.941 Å, β = 93.27 °
H ×2; neighbours 1 N at 1.02 Å
H ×2; neighbours 1 N at 1.02 Å
H ×2; neighbours 1 N at 1.02 Å
H ×2; neighbours 1 N at 1.02 Å
H ×2; neighbours 1 N at 1.02 Å
H ×2; neighbours 1 N at 1.02 Å
H ×2; neighbours 1 N at 1.02 Å
H ×2; neighbours 1 N at 1.02 Å
H ×2; neighbours 1 N at 1.01 Å
H ×2; neighbours 1 N at 1.02 Å
H ×2; neighbours 1 N at 1.02 Å
H ×2; neighbours 1 N at 1.02 Å
H ×2; neighbours 1 N at 1.01 Å
H ×2; neighbours 1 N at 1.02 Å
H ×2; neighbours 1 N at 1.02 Å
H ×2; neighbours 1 N at 1.01 Å
C ×2; neighbours 3 N at 1.32–1.44 Å
C ×2; neighbours 3 N at 1.32 Å
C ×2; neighbours 3 N at 1.32–1.44 Å
C ×2; neighbours 3 N at 1.32 Å
N ×2; neighbours 2 N at 1.32 Å
N ×2; neighbours 2 H at 1.01 Å, 1 C at 1.33 Å
N ×2; neighbours 2 H at 1.02 Å, 1 N at 1.40 Å
N ×2; neighbours 1 H at 1.02 Å, 1 C at 1.34 Å, 1 N at 1.40 Å
N ×2; neighbours 2 H at 1.01 Å, 1 C at 1.34 Å
N ×2; neighbours 1 H at 1.02 Å, 1 C at 1.32 Å, 1 N at 1.40 Å
N ×2; neighbours 2 O at 1.22 Å, 1 C at 1.44 Å
N ×2; neighbours 2 O at 1.22 Å, 1 C at 1.44 Å
N ×2; neighbours 2 N at 1.32–1.34 Å
N ×2; neighbours 2 H at 1.01 Å, 1 N at 1.40 Å
N ×2; neighbours 1 C at 1.32 Å, 1 N at 1.33 Å
N ×2; neighbours 2 N at 1.32 Å
N ×2; neighbours 1 H at 1.02 Å, 1 C at 1.32 Å, 1 N at 1.40 Å
N ×2; neighbours 2 N at 1.32–1.34 Å
N ×2; neighbours 1 C at 1.32 Å, 1 N at 1.34 Å
N ×2; neighbours 2 H at 1.02 Å, 1 N at 1.40 Å
N ×2; neighbours 1 H at 1.02 Å, 1 C at 1.33 Å, 1 N at 1.40 Å
N ×2; neighbours 1 C at 1.32 Å, 1 N at 1.34 Å
N ×2; neighbours 1 C at 1.32 Å, 1 N at 1.33 Å
N ×2; neighbours 2 H at 1.02 Å, 1 N at 1.40 Å
O ×2; neighbours 1 N at 1.22 Å
O ×2; neighbours 1 N at 1.23 Å
O ×2; neighbours 1 N at 1.22 Å
O ×2; neighbours 1 N at 1.23 Å
Volume 102.5 Å³ per formula unit, formation energy 0.070 eV/atom

### CrNbO4
Space group I-4m2 (No. 119), 12 atoms in the conventional cell
Cell: a = 3.889 Å, c = 9.367 Å
Nb ×2; neighbours 6 O at 1.96 Å
Cr ×2; neighbours 6 O at 1.98 Å
O ×4; neighbours 2 Nb at 1.98 Å, 1 Cr at 1.99 Å
O ×4; neighbours 1 Nb at 1.96 Å, 2 Cr at 1.98 Å
Volume 70.8 Å³ per formula unit, formation energy -2.580 eV/atom
Same arrangement of atoms: LiVF4

### Th3Ni4In13
Space group Pm-3n (No. 223), 40 atoms in the conventional cell
Cell: a = 9.501 Å
Th ×6; neighbours 12 In at 3.31–3.36 Å, 4 Ni at 3.36 Å, 2 Th at 4.75 Å
In ×2; neighbours 12 In at 3.24 Å
In ×24; neighbours 2 Ni at 2.59 Å, 8 In at 2.95–3.54 Å, 3 Th at 3.31–3.36 Å
Ni ×8; neighbours 6 In at 2.59 Å, 3 Th at 3.36 Å
Volume 428.8 Å³ per formula unit, formation energy -0.407 eV/atom